# Relaxed crystal structures (calculated, machine-learned potential, ±5 kJ/mol per atom)

La2SbO2
Space group I4/mmm (No. 139), 10 atoms in the conventional cell
Cell: a = 4.032 Å, c = 13.873 Å
La ×4 at 0.5000 0.5000 0.8383
Sb ×2 at 0.5000 0.5000 0.5000
O ×4 at 0.5000 0.0000 0.7500
Volume 112.8 Å³ per formula unit, formation energy -1415 kJ/mol

Li2MnP4O12
Space group P2_1/c (No. 14), 38 atoms in the conventional cell
Cell: a = 7.422 Å, b = 9.054 Å, c = 8.587 Å, β = 124.18 °
Li ×4 at 0.1776 0.6516 0.7897
Mn ×2 at 0.0000 0.5000 0.0000
P ×4 at 0.4779 0.4004 0.7920
P ×4 at 0.7604 0.8036 0.0977
O ×4 at 0.0945 0.2979 0.9201
O ×4 at 0.4485 0.3509 0.6004
O ×4 at 0.3705 0.9571 0.2675
O ×4 at 0.6461 0.7696 0.6852
O ×4 at 0.2851 0.8833 0.5586
O ×4 at 0.8796 0.5648 0.7162
Volume 238.7 Å³ per formula unit, formation energy -4558 kJ/mol

H2SO4
Space group P2_1/c (No. 14), 28 atoms in the conventional cell
Cell: a = 7.680 Å, b = 4.560 Å, c = 8.480 Å, β = 107.84 °
H ×4 at 0.4123 0.2734 0.0750
H ×4 at 0.8782 0.8265 0.8101
S ×4 at 0.2644 0.5656 0.1792
O ×4 at 0.0978 0.3864 0.1886
O ×4 at 0.6805 0.5703 0.9648
O ×4 at 0.4117 0.9692 0.8295
O ×4 at 0.1969 0.6486 0.6290
Volume 70.7 Å³ per formula unit, formation energy -869 kJ/mol

NaTl3Be2F8
Space group P-3m1 (No. 164), 14 atoms in the conventional cell
Cell: a = 5.714 Å, c = 7.437 Å
Na ×1 at 0.0000 0.0000 0.0000
Be ×2 at 0.3333 0.6667 0.7388
Tl ×2 at 0.3333 0.6667 0.1872
Tl ×1 at 0.0000 0.0000 0.5000
F ×2 at 0.3333 0.6667 0.5343
F ×6 at 0.1852 0.8148 0.8126
Volume 210.3 Å³ per formula unit, formation energy -3705 kJ/mol